Polymorphs of P3N5 (computed, ±7 meV/atom)

a) Imm2, 73.5 Å³ per formula unit, energy above the lowest 57 meV/atom; a = 2.607 Å, b = 12.841 Å, c = 4.390 Å
   P (0.500, 0.818, 0.046): 5 N at 1.70–1.74 Å
   P (0.000, 0.000, 0.692): 4 N at 1.57–1.66 Å
   N (0.500, 0.724, 0.775): 3 P at 1.70–1.73 Å
   N (0.000, 0.896, 0.918): 3 P at 1.66–1.74 Å
   N (0.500, 0.000, 0.493): 2 P at 1.57 Å
b) C2/c, 97.3 Å³ per formula unit, energy above the lowest 0 meV/atom; a = 8.104 Å, b = 5.834 Å, c = 9.145 Å, β = 115.9 °
   P (0.000, 0.519, 0.750): 4 N at 1.56–1.66 Å
   P (0.865, 0.204, 0.444): 4 N at 1.54–1.70 Å, 1 P at 2.55 Å
   N (0.644, 0.144, 0.401): 3 P at 1.66–1.70 Å
   N (0.866, 0.640, 0.806): 2 P at 1.56 Å
   N (0.000, 0.000, 0.500): 2 P at 1.54 Å